Relaxed crystal structure (calculated, ±3 kJ/mol per atom)

### Li3Co3SbO8
Space group P2_1/m (No. 11), 30 atoms in the conventional cell
Cell: a = 5.912 Å, b = 5.753 Å, c = 8.406 Å, β = 90.46 °
Li ×2 at 0.2571 0.7500 0.7589; neighbours 6 O at 2.13–2.42 Å
Li ×2 at 0.5000 0.5000 0.0000; neighbours 6 O at 2.02–2.21 Å
Li ×2 at 0.0000 0.0000 0.5000; neighbours 6 O at 2.04–2.28 Å
Co ×2 at 0.7554 0.2500 0.7578; neighbours 6 O at 1.93–1.96 Å
Co ×2 at 0.5000 0.5000 0.5000; neighbours 6 O at 2.03–2.20 Å
Co ×2 at 0.0000 0.0000 0.0000; neighbours 6 O at 1.93 Å
Sb ×2 at 0.7538 0.7500 0.7525; neighbours 6 O at 1.92–2.00 Å
O ×2 at 0.2606 0.7500 0.4716; neighbours 3 Co at 1.93–2.03 Å, 3 Li at 2.12–2.42 Å
O ×2 at 0.7818 0.2500 0.9898; neighbours 3 Co at 1.93–1.95 Å, 3 Li at 2.13–2.20 Å
O ×2 at 0.2430 0.2500 0.4762; neighbours 1 Sb at 1.92 Å, 2 Li at 2.04 Å, 2 Co at 2.10 Å
O ×2 at 0.7830 0.7500 0.9900; neighbours 2 Co at 1.93 Å, 1 Sb at 2.00 Å, 2 Li at 2.21 Å
O ×4 at 0.0181 0.5030 0.2291; neighbours 2 Co at 1.93–1.95 Å, 1 Sb at 1.99 Å, 2 Li at 2.19–2.28 Å
O ×4 at 0.5308 0.0001 0.7611; neighbours 1 Sb at 1.95 Å, 2 Co at 1.96–2.20 Å, 2 Li at 2.02–2.17 Å
Volume 142.9 Å³ per formula unit, formation energy -2424 kJ/mol